# Relaxed crystal structures (calculated, machine-learned potential, ±0.04 eV per atom)

Pu3O2
Space group R-3c (No. 167), 30 atoms in the conventional cell
Cell: a = 6.093 Å, c = 16.971 Å
Pu ×18 at 0.0006 0.3333 0.5833; neighbours 4 O at 2.45–2.50 Å
O ×12 at 0.3333 0.6667 0.5021; neighbours 6 Pu at 2.45–2.50 Å
Volume 90.9 Å³ per formula unit, formation energy -10.89 eV per formula unit
Same arrangement of atoms: Pa2S3, Ti3O2, Zr3N2, Mn2S3

---

PuO2
Space group Fm-3m (No. 225), 12 atoms in the conventional cell
Cell: a = 5.365 Å
Pu ×4 at 0.5000 0.0000 0.5000; neighbours 8 O at 2.32 Å
O ×8 at 0.7500 0.2500 0.2500; neighbours 4 Pu at 2.32 Å
Volume 38.6 Å³ per formula unit, formation energy -10.82 eV per formula unit
Same arrangement of atoms: NpH2, K2Se, Rb2Se, AcH2

---

Pu2O3
Space group P-4m2 (No. 115), 5 atoms in the conventional cell
Cell: a = 3.832 Å, c = 5.523 Å
Pu ×2 at 0.5000 0.0000 0.7685; neighbours 6 O at 2.30–2.42 Å
O ×1 at 0.0000 0.0000 0.0000; neighbours 4 Pu at 2.30 Å
O ×1 at 0.5000 0.5000 0.0000; neighbours 4 Pu at 2.30 Å
O ×1 at 0.0000 0.0000 0.5000; neighbours 4 Pu at 2.42 Å
Volume 81.1 Å³ per formula unit, formation energy -16.79 eV per formula unit
Same arrangement of atoms: Sm2O3